Median bond lengths in relaxed crystals (calculated)

bond: Ti(III)–F
neighbours: 6
average length, median (Å): 1.96
average length, middle 80% (Å): 1.95–1.97
crystals: 55
example: KNa2TiF6


Crystal structures of Li3TiF6 (±1.5 kcal/mol)

A) P-1, 101.1 Å³ per formula unit, energy above the lowest 3.2 kcal/mol; a = 4.938 Å, b = 4.982 Å, c = 5.464 Å, α = 90.0 °, β = 116.0 °, γ = 119.4 °
   Li: 6 F at 1.85–2.35 Å
   Ti: 6 F at 1.92–2.00 Å
   F: 3 Li at 1.85–2.35 Å, 1 Ti at 1.92–2.00 Å
B) C2/c, 102.7 Å³ per formula unit, energy above the lowest 0.0 kcal/mol; a = 14.235 Å, b = 8.733 Å, c = 10.009 Å, β = 97.8 °
   Li: 4 to 6 F at 1.83–2.30 Å
   Ti: 6 F at 1.90–2.02 Å
   F: 2 to 3 Li at 1.83–2.30 Å, 1 Ti at 1.90–2.02 Å


Relaxed crystal structures (±5 kJ/mol per atom)

### Li2TiO2F6
Space group C2/m (No. 12), 22 atoms in the conventional cell
Cell: a = 8.282 Å, b = 6.957 Å, c = 4.608 Å, β = 90.16 °
Li ×4 at 0.7500 0.2500 0.0000; neighbours 4 F at 1.84–2.13 Å, 2 O at 2.42 Å
Ti ×2 at 0.0000 0.0000 0.5000; neighbours 6 F at 1.85–1.88 Å
O ×4 at 0.9472 0.5000 0.9104; neighbours 1 O at 1.20 Å, 2 Li at 2.42 Å
F ×8 at 0.1146 0.8111 0.6962; neighbours 1 Li at 1.84 Å, 1 Ti at 1.85 Å
F ×4 at 0.3410 0.5000 0.7905; neighbours 1 Ti at 1.88 Å, 2 Li at 2.13 Å
Volume 132.7 Å³ per formula unit, formation energy -2902 kJ/mol

---

### MgNd2Se4
Space group Fd-3m (No. 227), 56 atoms in the conventional cell, origin choice 2
Cell: a = 11.802 Å
Nd ×16 at 0.2500 0.5000 0.2500; neighbours 6 Se at 2.92 Å
Mg ×8 at 0.3750 0.3750 0.8750; neighbours 4 Se at 2.61 Å
Se ×32 at 0.7525 0.2525 0.7525; neighbours 1 Mg at 2.61 Å, 3 Nd at 2.92 Å
Volume 205.5 Å³ per formula unit, formation energy -1301 kJ/mol
Same arrangement of atoms: Ni2FeS4, LiV2O4, CdLu2Se4, Ni2GeO4

---

### CdIn2S4
Space group Fd-3m (No. 227), 56 atoms in the conventional cell, origin choice 2
Cell: a = 10.809 Å
Cd ×8 at 0.8750 0.8750 0.3750; neighbours 4 S at 2.52 Å
In ×16 at 0.2500 0.7500 0.5000; neighbours 6 S at 2.60 Å
S ×32 at 0.4904 0.9904 0.2596; neighbours 1 Cd at 2.52 Å, 3 In at 2.60 Å
Volume 157.9 Å³ per formula unit, formation energy -537 kJ/mol
Same arrangement of atoms: Mg2GeO4, CuIr2S4, MgSc2Se4, CoIn2Se4

---

### Cu3P4O14
Space group P-1 (No. 2), 42 atoms in the conventional cell
Cell: a = 6.142 Å, b = 8.572 Å, c = 9.710 Å, α = 104.36 °, β = 92.13 °, γ = 93.69 °
Cu ×1 at 0.0000 0.5000 0.5000; neighbours 4 O at 1.81–1.85 Å
Cu ×2 at 0.3643 0.8835 0.6364; neighbours 5 O at 1.90–1.97 Å
Cu ×2 at 0.3372 0.8863 0.0565; neighbours 4 O at 1.86–2.02 Å
Cu ×1 at 0.5000 0.5000 0.0000; neighbours 4 O at 1.83–1.84 Å
P ×2 at 0.1855 0.2119 0.0102; neighbours 4 O at 1.47–1.58 Å
P ×2 at 0.1432 0.1954 0.3074; neighbours 4 O at 1.50–1.60 Å
P ×2 at 0.3259 0.5440 0.7179; neighbours 4 O at 1.49–1.56 Å
P ×2 at 0.4530 0.7691 0.3230; neighbours 4 O at 1.51–1.58 Å
O ×2 at 0.0332 0.8587 0.0501; neighbours 1 P at 1.47 Å, 1 Cu at 1.86 Å
O ×2 at 0.9163 0.1146 0.2829; neighbours 1 P at 1.50 Å, 1 Cu at 1.92 Å
O ×2 at 0.0820 0.4920 0.6834; neighbours 1 P at 1.54 Å, 1 Cu at 1.85 Å
O ×2 at 0.1872 0.2748 0.1771; neighbours 2 P at 1.58–1.60 Å
O ×2 at 0.2551 0.3610 0.9579; neighbours 1 P at 1.53 Å, 1 Cu at 1.83 Å
O ×2 at 0.1737 0.3372 0.4387; neighbours 1 P at 1.52 Å, 1 Cu at 1.81 Å
O ×2 at 0.3967 0.6650 0.6381; neighbours 1 P at 1.49 Å, 1 Cu at 1.90 Å
O ×2 at 0.2777 0.8053 0.4336; neighbours 1 P at 1.54 Å, 1 Cu at 1.96 Å
O ×2 at 0.3763 0.6092 0.8795; neighbours 1 P at 1.54 Å, 1 Cu at 1.84 Å
O ×2 at 0.3540 0.1072 0.6403; neighbours 1 P at 1.51 Å, 1 Cu at 1.91 Å
O ×2 at 0.3544 0.0829 0.9774; neighbours 1 P at 1.55 Å, 2 Cu at 1.95–2.02 Å
O ×2 at 0.3546 0.7346 0.1730; neighbours 1 P at 1.51 Å, 1 Cu at 1.93 Å
O ×2 at 0.3221 0.0803 0.3072; neighbours 1 P at 1.52 Å, 1 Cu at 1.97 Å
O ×2 at 0.4682 0.3990 0.6634; neighbours 2 P at 1.56–1.58 Å
Volume 246.7 Å³ per formula unit, formation energy -3598 kJ/mol

---

### FeAs
Space group Pnma (No. 62), 8 atoms in the conventional cell
Cell: a = 5.404 Å, b = 3.294 Å, c = 6.014 Å
Fe ×4 at 0.4977 0.2500 0.2009; neighbours 6 As at 2.33–2.48 Å, 6 Fe at 2.77–3.29 Å
As ×4 at 0.3018 0.2500 0.5738; neighbours 6 Fe at 2.33–2.48 Å, 2 As at 2.84 Å
Volume 26.8 Å³ per formula unit, formation energy -44 kJ/mol

---

### Cs8Na4YHo3Cl24
Space group R-3m (No. 166), 120 atoms in the conventional cell
Cell: a = 7.506 Å, c = 73.543 Å
Cs ×6 at 0.6667 0.3333 0.1458; neighbours 12 Cl at 3.75 Å
Cs ×6 at 0.0000 0.0000 0.0625; neighbours 12 Cl at 3.75 Å
Cs ×6 at 0.0000 0.0000 0.3125; neighbours 12 Cl at 3.75 Å
Cs ×6 at 0.3333 0.6667 0.2292; neighbours 12 Cl at 3.75 Å
Na ×6 at 0.0000 0.0000 0.1250; neighbours 6 Cl at 2.70 Å
Na ×6 at 0.3333 0.6667 0.0417; neighbours 6 Cl at 2.70 Å
Y ×3 at 0.6667 0.3333 0.3333; neighbours 6 Cl at 2.61 Å
Ho ×6 at 0.0000 0.0000 0.2500; neighbours 6 Cl at 2.60 Å
Ho ×3 at 0.3333 0.6667 0.1667; neighbours 6 Cl at 2.60 Å
Cl ×18 at 0.1698 0.8302 0.1462; neighbours 1 Ho at 2.60 Å, 1 Na at 2.70 Å, 4 Cs at 3.75 Å
Cl ×18 at 0.5032 0.4968 0.0629; neighbours 1 Ho at 2.60 Å, 1 Na at 2.70 Å, 4 Cs at 3.75 Å
Cl ×18 at 0.5029 0.4971 0.3128; neighbours 1 Y at 2.61 Å, 1 Na at 2.70 Å, 4 Cs at 3.75 Å
Cl ×18 at 0.8365 0.1635 0.2295; neighbours 1 Ho at 2.60 Å, 1 Na at 2.70 Å, 4 Cs at 3.75 Å
Volume 1196.1 Å³ per formula unit, formation energy -9657 kJ/mol